# Crystal structure (computed, from a machine-learned potential, ±0.03 eV per atom)

### Mg2Co9O13
Space group Cm (No. 8), 48 atoms in the conventional cell
Cell: a = 9.693 Å, b = 2.839 Å, c = 16.520 Å, β = 98.60 °
Mg ×2 at 0.1986 0.0000 0.2304; neighbours 6 O at 2.08–2.21 Å
Mg ×2 at 0.2976 0.5000 0.7775; neighbours 6 O at 2.06–2.25 Å
Co ×2 at 0.4969 0.0000 0.5009; neighbours 6 O at 1.91–1.94 Å
Co ×2 at 0.1482 0.5000 0.0395; neighbours 6 O at 1.99–2.15 Å
Co ×2 at 0.3589 0.0000 0.9575; neighbours 6 O at 1.89–1.94 Å
Co ×2 at 0.2472 0.5000 0.4168; neighbours 6 O at 1.97–2.19 Å
Co ×2 at 0.2497 0.0000 0.5837; neighbours 6 O at 1.99–2.16 Å
Co ×2 at 0.4277 0.5000 0.1321; neighbours 6 O at 1.80–2.54 Å
Co ×2 at 0.0675 0.0000 0.8735; neighbours 6 O at 1.99–2.18 Å
Co ×2 at 0.4885 0.5000 0.3332; neighbours 6 O at 2.04–2.42 Å
Co ×2 at 0.0168 0.0000 0.6749; neighbours 6 O at 1.80–2.55 Å
O ×2 at 0.4924 0.5000 0.9889; neighbours 6 Co at 1.94–2.54 Å
O ×2 at 0.3540 0.5000 0.2256; neighbours 2 Co at 1.80–2.04 Å, 2 Mg at 2.08 Å
O ×2 at 0.1415 0.0000 0.7677; neighbours 2 Co at 1.80–1.99 Å, 2 Mg at 2.06 Å
O ×2 at 0.3073 0.0000 0.0666; neighbours 5 Co at 1.94–2.09 Å
O ×2 at 0.2245 0.5000 0.9288; neighbours 5 Co at 1.94–2.18 Å
O ×2 at 0.0760 0.5000 0.1460; neighbours 3 Co at 1.99–2.01 Å, 2 Mg at 2.21 Å
O ×2 at 0.4136 0.0000 0.8523; neighbours 3 Co at 1.89–2.05 Å, 2 Mg at 2.10 Å
O ×2 at 0.1277 0.5000 0.3096; neighbours 3 Co at 1.97–2.04 Å, 2 Mg at 2.11 Å
O ×2 at 0.3773 0.0000 0.6896; neighbours 3 Co at 1.99 Å, 2 Mg at 2.25 Å
O ×2 at 0.3898 0.0000 0.3940; neighbours 5 Co at 1.91–2.06 Å
O ×2 at 0.1040 0.5000 0.6087; neighbours 5 Co at 1.92–2.09 Å
O ×2 at 0.1156 0.0000 0.4712; neighbours 6 Co at 1.94–2.42 Å
O ×2 at 0.3787 0.5000 0.5311; neighbours 6 Co at 1.94–2.55 Å
Volume 224.8 Å³ per formula unit, formation energy -35.50 eV per formula unit

---

# Crystal structures (±0.05 eV per atom)

AsTe2N4S4Cl3F6
Space group P1 (No. 1), 40 atoms in the conventional cell
Cell: a = 9.454 Å, b = 9.630 Å, c = 9.922 Å, α = 71.79 °, β = 70.29 °, γ = 88.07 °
Te ×1 at 0.0156 0.6998 0.7884; neighbours 1 N at 1.99 Å, 1 Cl at 2.34 Å, 1 S at 2.42 Å
Te ×1 at 0.5917 0.3253 0.1246; neighbours 1 N at 1.98 Å, 1 Cl at 2.34 Å, 1 S at 2.44 Å
Te ×1 at 0.4228 0.7357 0.8265; neighbours 1 N at 1.98 Å, 2 Cl at 2.38–2.84 Å, 1 S at 2.43 Å
Te ×1 at 0.0059 0.2871 0.2007; neighbours 1 N at 1.98 Å, 1 F at 2.00 Å, 1 S at 2.43 Å, 1 Cl at 2.50 Å
As ×1 at 0.2567 0.2859 0.7130; neighbours 5 F at 1.66–1.70 Å
As ×1 at 0.7103 0.7258 0.3043; neighbours 6 F at 1.72–1.73 Å
S ×1 at 0.1063 0.3946 0.3441; neighbours 1 N at 1.66 Å, 1 Te at 2.43 Å
S ×1 at 0.2724 0.7604 0.4802; neighbours 2 N at 1.55–1.57 Å
S ×1 at 0.5396 0.2092 0.9587; neighbours 1 N at 1.63 Å, 1 Te at 2.44 Å
S ×1 at 0.1872 0.8265 0.0763; neighbours 2 N at 1.55–1.57 Å
S ×1 at 0.8042 0.1093 0.0045; neighbours 2 N at 1.55 Å
S ×1 at 0.4868 0.7628 0.0346; neighbours 1 N at 1.64 Å, 1 Te at 2.43 Å
S ×1 at 0.8139 0.2711 0.5188; neighbours 2 N at 1.55 Å
S ×1 at 0.9736 0.6513 0.5794; neighbours 1 N at 1.63 Å, 1 Te at 2.42 Å
N ×1 at 0.1377 0.7060 0.4481; neighbours 2 S at 1.55–1.63 Å
N ×1 at 0.3287 0.8208 0.1233; neighbours 2 S at 1.55–1.64 Å
N ×1 at 0.2294 0.7500 0.6508; neighbours 1 S at 1.57 Å, 1 Te at 1.99 Å
N ×1 at 0.2173 0.7846 0.9289; neighbours 1 S at 1.57 Å, 1 Te at 1.98 Å
N ×1 at 0.7786 0.2219 0.0932; neighbours 1 S at 1.56 Å, 1 Te at 1.98 Å
N ×1 at 0.8121 0.2464 0.3724; neighbours 1 S at 1.55 Å, 1 Te at 1.98 Å
N ×1 at 0.6807 0.1057 0.9348; neighbours 2 S at 1.55–1.63 Å
N ×1 at 0.9644 0.3435 0.5071; neighbours 2 S at 1.56–1.66 Å
Cl ×1 at 0.0875 0.0464 0.3283; neighbours 1 Te at 2.50 Å
Cl ×1 at 0.3258 0.4412 0.0116; neighbours 1 Te at 2.84 Å
Cl ×1 at 0.4458 0.1487 0.3496; neighbours 1 Te at 2.34 Å
Cl ×1 at 0.5164 0.9799 0.6703; neighbours 1 Te at 2.38 Å
Cl ×1 at 0.7120 0.5827 0.8616
Cl ×1 at 0.9300 0.9354 0.7449; neighbours 1 Te at 2.34 Å
F ×1 at 0.1989 0.1650 0.6512; neighbours 1 As at 1.66 Å
F ×1 at 0.2756 0.4231 0.5507; neighbours 1 As at 1.69 Å
F ×1 at 0.2365 0.1549 0.8806; neighbours 1 As at 1.70 Å
F ×1 at 0.1228 0.3741 0.8071; neighbours 1 As at 1.68 Å
F ×1 at 0.4390 0.3153 0.6824; neighbours 1 As at 1.66 Å
F ×1 at 0.5871 0.8470 0.2454; neighbours 1 As at 1.73 Å
F ×1 at 0.6101 0.5840 0.2958; neighbours 1 As at 1.73 Å
F ×1 at 0.8227 0.7600 0.1170; neighbours 1 As at 1.73 Å
F ×1 at 0.5947 0.6937 0.4904; neighbours 1 As at 1.73 Å
F ×1 at 0.8086 0.8685 0.3113; neighbours 1 As at 1.72 Å
F ×1 at 0.8326 0.6059 0.3627; neighbours 1 As at 1.72 Å
F ×1 at 0.9326 0.4754 0.1017; neighbours 1 Te at 2.00 Å
Volume 402.6 Å³ per formula unit, formation energy -13.33 eV per formula unit

Sr4Mn3Cl2O8
Space group I4/mmm (No. 139), 34 atoms in the conventional cell
Cell: a = 3.830 Å, c = 32.185 Å
Sr ×4 at 0.5000 0.5000 0.1790; neighbours 4 O at 2.51 Å, 5 Cl at 2.96–3.38 Å
Sr ×4 at 0.5000 0.5000 0.0579; neighbours 12 O at 2.67–2.98 Å
Mn ×2 at 0.0000 0.0000 0.0000; neighbours 6 O at 1.90–1.92 Å
Mn ×4 at 0.5000 0.5000 0.3801; neighbours 5 O at 1.94–1.96 Å, 1 Cl at 3.10 Å
Cl ×4 at 0.0000 0.0000 0.2161; neighbours 5 Sr at 2.96–3.38 Å, 1 Mn at 3.10 Å
O ×8 at 0.0000 0.5000 0.1287; neighbours 2 Mn at 1.94 Å, 4 Sr at 2.51–2.98 Å
O ×4 at 0.0000 0.5000 0.0000; neighbours 2 Mn at 1.92 Å, 4 Sr at 2.67 Å
O ×4 at 0.0000 0.0000 0.0590; neighbours 2 Mn at 1.90–1.96 Å, 4 Sr at 2.71 Å
Volume 236.1 Å³ per formula unit, formation energy -45.36 eV per formula unit

La3Re2O10
Space group C2/m (No. 12), 30 atoms in the conventional cell
Cell: a = 7.841 Å, b = 7.819 Å, c = 7.099 Å, β = 115.21 °
La ×4 at 0.5000 0.2431 0.5000; neighbours 12 O at 2.40–3.21 Å
La ×2 at 0.0000 0.0000 0.0000; neighbours 8 O at 2.41–2.56 Å
Re ×4 at 0.3652 0.0000 0.8245; neighbours 6 O at 1.86–2.03 Å, 1 Re at 2.49 Å
O ×4 at 0.3259 0.0000 0.5272; neighbours 1 Re at 2.00 Å, 4 La at 2.40–3.19 Å
O ×8 at 0.6346 0.2359 0.2121; neighbours 1 Re at 1.86 Å, 3 La at 2.51–2.72 Å
O ×4 at 0.6462 0.0000 0.9035; neighbours 2 Re at 1.97–2.03 Å, 3 La at 2.56–3.21 Å
O ×4 at 0.9059 0.0000 0.2819; neighbours 1 Re at 1.93 Å, 3 La at 2.41–2.45 Å
Volume 196.9 Å³ per formula unit, formation energy -42.07 eV per formula unit

MgCoNi4O8
Space group P1 (No. 1), 14 atoms in the conventional cell
Cell: a = 5.636 Å, b = 5.696 Å, c = 5.892 Å, α = 91.12 °, β = 118.14 °, γ = 118.96 °
Mg ×1 at 0.2796 0.1217 0.4359; neighbours 4 O at 1.90–2.04 Å
Co ×1 at 0.5055 0.5064 0.0106; neighbours 6 O at 1.88–1.95 Å
Ni ×1 at 0.5044 0.9962 0.0092; neighbours 6 O at 1.85–1.92 Å
Ni ×1 at 0.9514 0.9826 0.9195; neighbours 6 O at 1.91–2.36 Å
Ni ×1 at 0.9999 0.4963 0.4979; neighbours 6 O at 2.03–2.11 Å
Ni ×1 at 0.0137 0.5082 0.0088; neighbours 6 O at 1.86–2.09 Å
O ×1 at 0.0461 0.3016 0.7882; neighbours 3 Ni at 1.87–2.04 Å, 1 Co at 1.90 Å
O ×1 at 0.9731 0.7175 0.2235; neighbours 3 Ni at 1.88–2.36 Å, 1 Co at 1.93 Å, 1 Mg at 1.96 Å
O ×1 at 0.4652 0.7401 0.1990; neighbours 2 Ni at 1.85–1.86 Å, 1 Co at 1.88 Å
O ×1 at 0.5532 0.2696 0.8220; neighbours 1 Mg at 1.90 Å, 2 Ni at 1.90 Å, 1 Co at 1.92 Å
O ×1 at 0.0545 0.7714 0.7723; neighbours 4 Ni at 1.86–2.07 Å
O ×1 at 0.9669 0.2236 0.2298; neighbours 4 Ni at 1.91–2.21 Å, 1 Mg at 1.98 Å
O ×1 at 0.4987 0.7469 0.7921; neighbours 3 Ni at 1.87–2.09 Å, 1 Co at 1.90 Å
O ×1 at 0.4906 0.2444 0.2203; neighbours 3 Ni at 1.92–2.24 Å, 1 Co at 1.95 Å, 1 Mg at 2.04 Å
Volume 138.2 Å³ per formula unit, formation energy -19.00 eV per formula unit

CsBaMg6
Space group Pm (No. 6), 8 atoms in the conventional cell
Cell: a = 6.856 Å, b = 5.031 Å, c = 8.635 Å, β = 106.54 °
Cs ×1 at 0.5110 0.5000 0.1891; neighbours 13 Mg at 3.63–4.42 Å, 3 Ba at 4.30–5.10 Å, 2 Cs at 5.03 Å
Ba ×1 at 0.2289 0.5000 0.5751; neighbours 11 Mg at 3.58–4.44 Å, 3 Cs at 4.30–5.10 Å, 2 Ba at 5.03 Å
Mg ×1 at 0.7755 0.5000 0.7033; neighbours 7 Mg at 2.84–3.42 Å, 2 Ba at 3.58 Å, 1 Cs at 4.29 Å
Mg ×1 at 0.9593 0.5000 0.0424; neighbours 7 Mg at 2.84–3.49 Å, 2 Cs at 3.63 Å, 1 Ba at 4.44 Å
Mg ×1 at 0.1027 0.0000 0.8764; neighbours 7 Mg at 3.15–3.42 Å, 2 Ba at 3.89 Å, 2 Cs at 4.14 Å
Mg ×1 at 0.0015 0.0000 0.2362; neighbours 4 Mg at 2.99–3.37 Å, 2 Ba at 3.84 Å, 4 Cs at 4.13–4.42 Å
Mg ×1 at 0.7971 0.0000 0.5262; neighbours 5 Mg at 2.97–3.35 Å, 2 Ba at 3.82 Å, 2 Cs at 3.92 Å
Mg ×1 at 0.6240 0.0000 0.8514; neighbours 6 Mg at 3.13–3.49 Å, 2 Ba at 3.96 Å, 2 Cs at 4.09 Å
Volume 285.5 Å³ per formula unit, formation energy 1.02 eV per formula unit

Ca5HSi2O9F
Space group P2_1 (No. 4), 36 atoms in the conventional cell
Cell: a = 7.002 Å, b = 9.602 Å, c = 7.766 Å, β = 113.18 °
Ca ×2 at 0.2332 0.2144 0.9596; neighbours 1 F at 2.25 Å, 1 H at 2.29 Å, 5 O at 2.29–2.47 Å
Ca ×2 at 0.3670 0.5730 0.1604; neighbours 6 O at 2.40–2.48 Å, 1 F at 2.51 Å
Ca ×2 at 0.1160 0.8624 0.9233; neighbours 5 O at 2.34–2.50 Å, 1 F at 2.35 Å
Ca ×2 at 0.3551 0.3998 0.6289; neighbours 6 O at 2.20–2.96 Å
Ca ×2 at 0.8876 0.5466 0.5669; neighbours 5 O at 2.26–2.44 Å, 1 F at 2.56 Å
Si ×2 at 0.1129 0.7405 0.4018; neighbours 3 O at 1.63–1.76 Å
Si ×2 at 0.5423 0.7453 0.6368; neighbours 1 H at 1.48 Å, 3 O at 1.61–1.64 Å
H ×2 at 0.5037 0.6473 0.7670; neighbours 1 Si at 1.48 Å, 1 Ca at 2.29 Å
O ×2 at 0.6669 0.3403 0.4691; neighbours 2 Si at 1.64–1.76 Å, 2 Ca at 2.44–2.96 Å
O ×2 at 0.5335 0.2996 0.9276; neighbours 1 O at 1.51 Å, 4 Ca at 2.34–2.46 Å
O ×2 at 0.1199 0.7382 0.1930; neighbours 1 Si at 1.64 Å, 3 Ca at 2.29–2.43 Å
O ×2 at 0.8294 0.0845 0.5090; neighbours 1 Si at 1.63 Å, 2 Ca at 2.21–2.31 Å
O ×2 at 0.8968 0.5532 0.8819; neighbours 1 O at 1.52 Å, 3 Ca at 2.37–2.42 Å
O ×2 at 0.6141 0.9166 0.0789; neighbours 1 O at 1.51 Å, 3 Ca at 2.20–2.43 Å
O ×2 at 0.5878 0.6696 0.4726; neighbours 1 Si at 1.61 Å, 3 Ca at 2.26–2.48 Å
O ×2 at 0.9162 0.1199 0.1371; neighbours 1 O at 1.52 Å, 3 Ca at 2.28–2.42 Å
O ×2 at 0.2711 0.3495 0.2412; neighbours 1 Si at 1.62 Å, 4 Ca at 2.40–2.87 Å
F ×2 at 0.2620 0.0306 0.7917; neighbours 4 Ca at 2.25–2.56 Å
Volume 240.0 Å³ per formula unit, formation energy -46.35 eV per formula unit